## Relaxed crystal structures (calculated, ±3 kJ/mol per atom)

### Li2Mo2P2O11
Space group P1 (No. 1), 17 atoms in the conventional cell
Cell: a = 4.941 Å, b = 6.280 Å, c = 7.973 Å, α = 89.73 °, β = 73.50 °, γ = 89.27 °
Li ×1; neighbours 4 O at 1.91–2.10 Å
Li ×1; neighbours 4 O at 1.83–2.05 Å
Mo ×1; neighbours 5 O at 1.70–1.99 Å
Mo ×1; neighbours 5 O at 1.68–1.98 Å
P ×1; neighbours 3 O at 1.62 Å
P ×1; neighbours 4 O at 1.47–1.57 Å
O ×1; neighbours 1 Mo at 1.71 Å, 1 Li at 1.91 Å
O ×1; neighbours 1 Mo at 1.71 Å, 1 Li at 1.89 Å
O ×1; neighbours 1 P at 1.62 Å, 1 Mo at 1.91 Å
O ×1; neighbours 1 P at 1.52 Å, 1 Mo at 1.96 Å
O ×1; neighbours 1 Mo at 1.70 Å, 1 Li at 2.10 Å
O ×1; neighbours 1 Mo at 1.68 Å
O ×1; neighbours 1 P at 1.47 Å, 1 Li at 1.83 Å
O ×1; neighbours 1 P at 1.57 Å, 1 Mo at 1.99 Å, 1 Li at 2.05 Å
O ×1; neighbours 1 P at 1.57 Å, 1 Mo at 1.99 Å, 1 Li at 2.05 Å
O ×1; neighbours 1 P at 1.63 Å, 1 Li at 1.96 Å, 1 Mo at 1.98 Å
O ×1; neighbours 1 P at 1.63 Å, 1 Li at 1.96 Å, 1 Mo at 1.98 Å
Volume 237.2 Å³ per formula unit, formation energy -3505 kJ/mol

---

### LiMoP5O15
Space group P2_1/c (No. 14), 88 atoms in the conventional cell
Cell: a = 9.108 Å, b = 13.582 Å, c = 10.442 Å, β = 113.60 °
Li ×4; neighbours 4 O at 1.91–2.02 Å
Mo ×4; neighbours 6 O at 1.96–2.07 Å
P ×4; neighbours 4 O at 1.45–1.63 Å
P ×4; neighbours 4 O at 1.46–1.64 Å
P ×4; neighbours 4 O at 1.45–1.64 Å
P ×4; neighbours 4 O at 1.49–1.57 Å
P ×4; neighbours 4 O at 1.49–1.57 Å
O ×4; neighbours 2 P at 1.53–1.64 Å
O ×4; neighbours 1 P at 1.55 Å, 1 Mo at 1.96 Å
O ×4; neighbours 1 P at 1.53 Å, 1 Mo at 1.96 Å
O ×4; neighbours 1 P at 1.49 Å, 1 Mo at 2.04 Å
O ×4; neighbours 2 P at 1.55–1.63 Å
O ×4; neighbours 1 P at 1.49 Å, 1 Mo at 2.07 Å
O ×4; neighbours 2 P at 1.57 Å
O ×4; neighbours 1 P at 1.50 Å, 1 Mo at 2.00 Å
O ×4; neighbours 1 P at 1.45 Å, 1 Li at 1.95 Å
O ×4; neighbours 2 P at 1.56–1.64 Å
O ×4; neighbours 1 P at 1.50 Å, 1 Mo at 2.03 Å
O ×4; neighbours 1 P at 1.47 Å, 1 Li at 2.02 Å
O ×4; neighbours 2 P at 1.56–1.64 Å
O ×4; neighbours 1 P at 1.45 Å, 1 Li at 1.96 Å
O ×4; neighbours 1 P at 1.46 Å, 1 Li at 1.91 Å
Volume 295.9 Å³ per formula unit, formation energy -4909 kJ/mol

---

### LiMoP2O8
Space group P2_1/c (No. 14), 48 atoms in the conventional cell
Cell: a = 4.851 Å, b = 12.814 Å, c = 10.953 Å, β = 110.36 °
Li ×4; neighbours 4 O at 1.86–2.25 Å
Mo ×4; neighbours 6 O at 1.65–2.20 Å
P ×4; neighbours 4 O at 1.48–1.63 Å
P ×4; neighbours 4 O at 1.50–1.61 Å
O ×4; neighbours 1 P at 1.52 Å, 1 Mo at 2.02 Å
O ×4; neighbours 1 Mo at 1.65 Å
O ×4; neighbours 1 P at 1.50 Å, 1 Mo at 1.99 Å
O ×4; neighbours 2 P at 1.61–1.63 Å, 1 Li at 2.14 Å
O ×4; neighbours 1 P at 1.48 Å, 1 Li at 1.86 Å
O ×4; neighbours 1 P at 1.54 Å, 1 Li at 1.99 Å, 1 Mo at 2.07 Å
O ×4; neighbours 1 P at 1.52 Å, 1 Mo at 2.02 Å
O ×4; neighbours 1 P at 1.50 Å, 1 Mo at 2.20 Å, 1 Li at 2.25 Å
Volume 159.6 Å³ per formula unit, formation energy -2717 kJ/mol

---

### LiMoWP2O11
Space group Cm (No. 8), 32 atoms in the conventional cell
Cell: a = 8.124 Å, b = 6.363 Å, c = 7.716 Å, β = 102.66 °
Li ×2; neighbours 6 O at 1.91–2.36 Å
Mo ×2; neighbours 6 O at 1.68–2.10 Å
P ×2; neighbours 4 O at 1.50–1.54 Å
P ×2; neighbours 4 O at 1.50–1.55 Å
W ×2; neighbours 6 O at 1.71–2.14 Å
O ×2; neighbours 1 Mo at 1.68 Å, 1 Li at 1.93 Å
O ×2; neighbours 1 W at 1.71 Å, 1 Li at 1.91 Å
O ×4; neighbours 1 P at 1.54 Å, 1 Mo at 2.01 Å, 1 Li at 2.16 Å
O ×4; neighbours 1 P at 1.55 Å, 1 W at 1.98 Å, 1 Li at 2.36 Å
O ×2; neighbours 1 W at 1.78 Å, 1 Mo at 1.99 Å
O ×2; neighbours 1 P at 1.50 Å, 1 Mo at 2.10 Å
O ×2; neighbours 1 P at 1.50 Å, 1 W at 2.14 Å
O ×2; neighbours 1 P at 1.52 Å, 1 Mo at 1.98 Å
O ×2; neighbours 1 P at 1.54 Å, 1 W at 1.99 Å
Volume 194.6 Å³ per formula unit, formation energy -3618 kJ/mol

---

### Rb3LiZn2Mo4O16
Space group I-42d (No. 122), 104 atoms in the conventional cell
Cell: a = 11.878 Å, c = 11.612 Å
Rb ×4; neighbours 12 O at 2.95–3.35 Å
Rb ×8; neighbours 12 O at 2.97–3.32 Å
Li ×4; neighbours 4 O at 1.93 Å
Zn ×8; neighbours 4 O at 1.93 Å
Mo ×16; neighbours 4 O at 1.73–1.80 Å
O ×16; neighbours 1 Mo at 1.73 Å, 3 Rb at 3.12–3.32 Å
O ×16; neighbours 1 Mo at 1.80 Å, 1 Zn at 1.93 Å, 2 Rb at 2.99–3.35 Å
O ×16; neighbours 1 Mo at 1.75 Å, 1 Li at 1.93 Å, 2 Rb at 2.97–3.25 Å
O ×16; neighbours 1 Mo at 1.80 Å, 1 Zn at 1.93 Å, 2 Rb at 2.95–3.30 Å
Volume 409.6 Å³ per formula unit, formation energy -5320 kJ/mol

---

### LiMo2SbO8
Space group C2/c (No. 15), 48 atoms in the conventional cell
Cell: a = 21.501 Å, b = 4.907 Å, c = 5.515 Å, β = 100.27 °
Li ×4; neighbours 6 O at 2.08–2.13 Å
Sb ×4; neighbours 4 O at 2.00–2.20 Å
Mo ×8; neighbours 6 O at 1.73–2.20 Å
O ×8; neighbours 2 Mo at 1.78–2.20 Å, 1 Li at 2.11 Å
O ×8; neighbours 1 Mo at 1.73 Å, 2 Li at 2.08–2.13 Å
O ×8; neighbours 2 Mo at 1.77–2.20 Å
O ×8; neighbours 2 Sb at 2.00–2.20 Å, 1 Mo at 2.07 Å
Volume 143.2 Å³ per formula unit, formation energy -2289 kJ/mol